Crystal structures (calculated, ±0.05 eV/atom)

CaCu2O3
Space group Pmmn (No. 59), 12 atoms in the conventional cell, origin choice 2
Cell: a = 4.068 Å, b = 10.040 Å, c = 3.496 Å
Ca ×2 at 0.7500 0.7500 0.3633; neighbours 6 O at 2.21–2.48 Å
Cu ×4 at 0.7500 0.4165 0.1436; neighbours 4 O at 1.88–2.04 Å
O ×2 at 0.2500 0.7500 0.6092; neighbours 2 Cu at 1.88 Å, 2 Ca at 2.21 Å
O ×4 at 0.7500 0.9178 0.8845; neighbours 3 Cu at 1.89–2.04 Å, 2 Ca at 2.37–2.48 Å
Volume 71.4 Å³ per formula unit, formation energy -1.616 eV/atom

LiGdS2
Space group P4/mmm (No. 123), 4 atoms in the conventional cell
Cell: a = 3.922 Å, c = 5.331 Å
Li ×1 at 0.5000 0.5000 0.0000; neighbours 6 S at 2.67–2.77 Å
Gd ×1 at 0.0000 0.0000 0.5000; neighbours 6 S at 2.67–2.77 Å
S ×1 at 0.5000 0.5000 0.5000; neighbours 2 Li at 2.67 Å, 4 Gd at 2.77 Å
S ×1 at 0.0000 0.0000 0.0000; neighbours 2 Gd at 2.67 Å, 4 Li at 2.77 Å
Volume 82.0 Å³ per formula unit, formation energy -2.012 eV/atom

LiFeP2O7
Space group P1 (No. 1), 88 atoms in the conventional cell
Cell: a = 9.512 Å, b = 9.626 Å, c = 10.955 Å, α = 89.95 °, β = 78.39 °, γ = 89.77 °
Li: neighbours 4 to 5 O at 1.74–2.34 Å
Fe: neighbours 5 to 6 O at 1.89–2.22 Å
P: neighbours 4 O at 1.46–1.61 Å
O: neighbours 1 to 2 P at 1.46–1.61 Å, 0 to 2 Li at 1.74–2.34 Å, 0 to 2 Fe at 1.89–2.22 Å
Volume 122.8 Å³ per formula unit, formation energy -2.342 eV/atom

Li2FeP2O7
Space group Cmcm (No. 63), 48 atoms in the conventional cell
Cell: a = 12.574 Å, b = 7.678 Å, c = 5.517 Å
Li ×8 at 0.7888 0.5000 0.0000; neighbours 4 O at 1.85–1.97 Å
Fe ×4 at 0.0000 0.2966 0.2500; neighbours 4 O at 2.04 Å
P ×8 at 0.1121 0.8085 0.2500; neighbours 4 O at 1.49–1.62 Å
O ×4 at 0.0000 0.0880 0.7500; neighbours 2 P at 1.62 Å
O ×8 at 0.6963 0.5555 0.7500; neighbours 1 P at 1.49 Å, 2 Li at 1.85 Å
O ×16 at 0.8893 0.3045 0.5209; neighbours 1 P at 1.53 Å, 1 Li at 1.97 Å, 1 Fe at 2.04 Å
Volume 133.2 Å³ per formula unit, formation energy -2.428 eV/atom

Li3PF6
Space group P1 (No. 1), 10 atoms in the conventional cell
Cell: a = 5.133 Å, b = 5.310 Å, c = 5.900 Å, α = 90.37 °, β = 112.64 °, γ = 90.76 °
Li ×1 at 0.5961 0.4040 0.5006; neighbours 4 F at 1.81–1.96 Å
Li ×1 at 0.6024 0.5397 0.0006; neighbours 4 F at 1.74–2.06 Å
Li ×1 at 0.5931 0.8638 0.5002; neighbours 4 F at 1.79–1.93 Å
P ×1 at 0.0946 0.0911 0.0012; neighbours 4 F at 1.59–1.80 Å
F ×1 at 0.9376 0.3086 0.0824; neighbours 1 P at 1.59 Å, 1 Li at 2.03 Å
F ×1 at 0.5443 0.6361 0.7042; neighbours 3 Li at 1.74–1.81 Å
F ×1 at 0.8332 0.1335 0.6958; neighbours 1 P at 1.80 Å, 2 Li at 1.93–1.96 Å
F ×1 at 0.3626 0.1265 0.3061; neighbours 1 P at 1.80 Å, 2 Li at 1.92–1.95 Å
F ×1 at 0.6408 0.6353 0.2942; neighbours 3 Li at 1.74–1.81 Å
F ×1 at 0.2953 0.2615 0.9146; neighbours 1 P at 1.59 Å, 1 Li at 2.06 Å
Volume 148.4 Å³ per formula unit, formation energy -2.780 eV/atom

Cs2LiSbBr6
Space group Fm-3m (No. 225), 40 atoms in the conventional cell
Cell: a = 10.918 Å
Cs ×8 at 0.7500 0.7500 0.7500; neighbours 12 Br at 3.86 Å
Li ×4 at 0.5000 0.5000 0.5000; neighbours 6 Br at 2.69 Å
Sb ×4 at 0.0000 0.0000 0.0000; neighbours 6 Br at 2.77 Å
Br ×24 at 0.2534 0.5000 0.5000; neighbours 1 Li at 2.69 Å, 1 Sb at 2.77 Å, 4 Cs at 3.86 Å
Volume 325.3 Å³ per formula unit, formation energy -1.481 eV/atom

HoGa2
Space group P6/mmm (No. 191), 3 atoms in the conventional cell
Cell: a = 4.187 Å, c = 3.971 Å
Ho ×1 at 0.0000 0.0000 0.0000; neighbours 12 Ga at 3.13 Å, 8 Ho at 3.97–4.19 Å
Ga ×2 at 0.6667 0.3333 0.5000; neighbours 3 Ga at 2.42 Å, 6 Ho at 3.13 Å
Volume 60.3 Å³ per formula unit, formation energy -0.746 eV/atom

Pr2AuAs3
Space group Pm (No. 6), 6 atoms in the conventional cell
Cell: a = 4.047 Å, b = 4.292 Å, c = 8.389 Å, β = 101.78 °
Pr ×1 at 0.0875 0.0000 0.8569; neighbours 9 As at 2.96–3.76 Å, 2 Au at 3.35–3.41 Å, 10 Pr at 4.05–5.02 Å
Pr ×1 at 0.8925 0.5000 0.3041; neighbours 7 As at 2.99–3.75 Å, 4 Au at 3.35–3.60 Å, 10 Pr at 4.05–5.02 Å
As ×1 at 0.3457 0.0000 0.2224; neighbours 1 Au at 2.51 Å, 5 Pr at 2.99–3.06 Å
As ×1 at 0.6412 0.5000 0.6520; neighbours 1 As at 2.44 Å, 2 Au at 2.46 Å, 6 Pr at 3.09–3.76 Å
As ×1 at 0.5986 0.5000 0.9376; neighbours 1 As at 2.44 Å, 5 Pr at 2.96–3.09 Å
Au ×1 at 0.4346 0.0000 0.5270; neighbours 3 As at 2.46–2.51 Å, 6 Pr at 3.35–3.60 Å
Volume 142.6 Å³ per formula unit, formation energy -1.051 eV/atom